# Crystal structures (calculated, ±5 kJ/mol per atom)

VCN2
Space group P6_3/mmc (No. 194), 8 atoms in the conventional cell
Cell: a = 3.225 Å, c = 9.576 Å
V ×2; neighbours 6 N at 2.20 Å
C ×2; neighbours 2 N at 1.23 Å
N ×4; neighbours 1 C at 1.23 Å, 3 V at 2.20 Å
Volume 43.1 Å³ per formula unit, formation energy -90 kJ/mol

---

V2CN
Space group I4_1/amd (No. 141), 16 atoms in the conventional cell
Cell: a = 4.126 Å, c = 8.296 Å
V ×8; neighbours 3 C at 2.02–2.06 Å, 3 N at 2.06–2.13 Å, 2 V at 2.85 Å
C ×4; neighbours 6 V at 2.02–2.06 Å
N ×4; neighbours 6 V at 2.06–2.13 Å
Volume 35.3 Å³ per formula unit, formation energy -292 kJ/mol

---

V2CN
Space group P4/mmm (No. 123), 4 atoms in the conventional cell
Cell: a = 2.918 Å, c = 4.141 Å
V ×1; neighbours 4 N at 2.06 Å, 2 C at 2.07 Å
V ×1; neighbours 4 C at 2.06 Å, 2 N at 2.07 Å
C ×1; neighbours 6 V at 2.06 Å
N ×1; neighbours 6 V at 2.06 Å
Volume 35.3 Å³ per formula unit, formation energy -289 kJ/mol
Same arrangement of atoms: LiNdS2, LiYS2, SnPbTe2, NaLiCl2

---

WC6N9
Space group P-1 (No. 2), 32 atoms in the conventional cell
Cell: a = 6.746 Å, b = 7.173 Å, c = 9.908 Å, α = 102.11 °, β = 102.20 °, γ = 107.86 °
W ×2; neighbours 6 N at 2.10 Å
C ×2; neighbours 2 N at 1.17–1.30 Å
C ×2; neighbours 2 N at 1.17–1.30 Å
C ×2; neighbours 2 N at 1.17–1.30 Å
C ×2; neighbours 2 N at 1.17–1.30 Å
C ×2; neighbours 2 N at 1.17–1.30 Å
C ×2; neighbours 2 N at 1.17–1.30 Å
N ×2; neighbours 2 C at 1.30 Å
N ×2; neighbours 1 C at 1.17 Å, 1 W at 2.11 Å
N ×2; neighbours 1 C at 1.17 Å, 1 W at 2.12 Å
N ×2; neighbours 2 C at 1.30 Å
N ×2; neighbours 2 C at 1.30 Å
N ×2; neighbours 1 C at 1.17 Å, 1 W at 2.10 Å
N ×2; neighbours 1 C at 1.17 Å, 1 W at 2.10 Å
N ×2; neighbours 1 C at 1.17 Å, 1 W at 2.11 Å
N ×2; neighbours 1 C at 1.17 Å, 1 W at 2.10 Å
Volume 213.1 Å³ per formula unit, formation energy 782 kJ/mol

---

W2C3N6
Space group R-3c (No. 167), 66 atoms in the conventional cell
Cell: a = 5.001 Å, c = 30.872 Å
W ×12; neighbours 6 N at 2.11–2.14 Å, 3 W at 2.89 Å
C ×18; neighbours 2 N at 1.23 Å
N ×36; neighbours 1 C at 1.23 Å, 2 W at 2.11–2.14 Å
Volume 111.4 Å³ per formula unit, formation energy 293 kJ/mol

---

ZnCN2
Space group I-42d (No. 122), 32 atoms in the conventional cell
Cell: a = 8.781 Å, c = 5.436 Å
Zn ×8; neighbours 4 N at 1.98–2.03 Å
C ×8; neighbours 2 N at 1.22 Å
N ×16; neighbours 1 C at 1.22 Å, 2 Zn at 1.98–2.03 Å
Volume 52.4 Å³ per formula unit, formation energy -35 kJ/mol